## Relaxed crystal structure (calculated, ±3 kJ/mol per atom)

Gd2Fe2I
Space group P6_3/mmc (No. 194), 10 atoms in the conventional cell
Cell: a = 3.978 Å, c = 17.066 Å
Gd ×4 at 0.0000 0.0000 0.3919; neighbours 6 Fe at 2.91–2.99 Å, 3 I at 3.34 Å
Fe ×4 at 0.6667 0.3333 0.9963; neighbours 3 Fe at 2.30 Å, 6 Gd at 2.91–2.99 Å
I ×2 at 0.6667 0.3333 0.2500; neighbours 6 Gd at 3.34 Å
Volume 117.0 Å³ per formula unit, formation energy -243 kJ/mol
Same arrangement of atoms: Co2Pr2I, Co2Tb2I, Ni2Pr2I, La2Fe2I